# Relaxed crystal structures (computed, ±5 kJ/mol per atom)

### KVHPO6
Space group Pbca (No. 61), 80 atoms in the conventional cell
Cell: a = 6.716 Å, b = 9.062 Å, c = 16.895 Å
K ×8 at 0.7784 0.3084 0.3986; neighbours 11 O at 2.75–3.53 Å
V ×8 at 0.5177 0.4524 0.7389; neighbours 5 O at 1.60–1.96 Å
P ×8 at 0.3091 0.3899 0.9057; neighbours 4 O at 1.50–1.57 Å
H ×8 at 0.2072 0.6000 0.9577; neighbours 1 O at 1.01 Å
O ×8 at 0.3833 0.2527 0.9450; neighbours 1 P at 1.50 Å, 2 K at 2.78–2.82 Å
O ×8 at 0.2626 0.5014 0.9741; neighbours 1 H at 1.01 Å, 1 P at 1.57 Å, 2 K at 2.77–3.53 Å
O ×8 at 0.6153 0.3662 0.6422; neighbours 1 P at 1.55 Å, 1 V at 1.93 Å, 1 K at 2.85 Å
O ×8 at 0.9676 0.4611 0.6479; neighbours 1 P at 1.54 Å, 1 V at 1.94 Å, 2 K at 2.81–3.31 Å
O ×8 at 0.4756 0.3745 0.2785; neighbours 1 V at 1.60 Å, 2 K at 2.93–3.33 Å
O ×8 at 0.7194 0.6044 0.2783; neighbours 2 V at 1.70–1.96 Å, 2 K at 2.75–3.39 Å
Volume 128.5 Å³ per formula unit, formation energy -2228 kJ/mol

---

### K2V3H4P4O19
Space group P-1 (No. 2), 64 atoms in the conventional cell
Cell: a = 8.645 Å, b = 9.110 Å, c = 10.712 Å, α = 90.03 °, β = 113.08 °, γ = 90.32 °
K ×2 at 0.2605 0.1735 0.4995; neighbours 8 O at 2.76–3.12 Å
K ×2 at 0.2445 0.6108 0.9975; neighbours 11 O at 2.78–3.48 Å
V ×2 at 0.1088 0.2516 0.7750; neighbours 6 O at 1.63–2.22 Å
V ×2 at 0.2861 0.7431 0.5144; neighbours 6 O at 1.62–2.26 Å
V ×2 at 0.3506 0.2448 0.1589; neighbours 6 O at 1.60–2.36 Å
P ×2 at 0.3050 0.9517 0.7619; neighbours 4 O at 1.52–1.58 Å
P ×2 at 0.1505 0.5004 0.2696; neighbours 4 O at 1.50–1.58 Å
P ×2 at 0.3538 0.5058 0.7349; neighbours 4 O at 1.51–1.57 Å
P ×2 at 0.1996 0.9493 0.2387; neighbours 4 O at 1.52–1.58 Å
H ×2 at 0.0320 0.5851 0.6447; neighbours 1 O at 0.98 Å
H ×2 at 0.1271 0.9319 0.8526; neighbours 1 O at 0.98 Å
H ×2 at 0.5368 0.4246 0.6490; neighbours 1 O at 0.99 Å
H ×2 at 0.6288 0.0753 0.8572; neighbours 1 O at 0.98 Å
O ×2 at 0.0068 0.7364 0.3866; neighbours 2 V at 1.63–2.26 Å, 1 K at 3.12 Å
O ×2 at 0.2206 0.8724 0.8506; neighbours 1 H at 0.98 Å, 1 P at 1.58 Å, 1 K at 2.82 Å
O ×2 at 0.0613 0.3857 0.3299; neighbours 1 H at 0.98 Å, 1 P at 1.58 Å, 2 K at 2.76–3.47 Å
O ×2 at 0.0120 0.9145 0.1831; neighbours 1 P at 1.52 Å, 1 V at 1.98 Å
O ×2 at 0.0236 0.6028 0.1692; neighbours 1 P at 1.52 Å, 1 V at 1.99 Å, 2 K at 3.01–3.13 Å
O ×2 at 0.2688 0.4138 0.8068; neighbours 1 P at 1.51 Å, 1 V at 1.95 Å, 1 K at 2.79 Å
O ×2 at 0.2207 0.5900 0.6188; neighbours 1 P at 1.53 Å, 1 V at 2.00 Å
O ×2 at 0.2809 0.1162 0.7668; neighbours 1 P at 1.52 Å, 1 V at 1.97 Å, 1 K at 2.85 Å
O ×2 at 0.2244 0.8982 0.6155; neighbours 1 P at 1.52 Å, 1 V at 1.98 Å, 1 K at 2.87 Å
O ×2 at 0.2877 0.8980 0.3843; neighbours 1 P at 1.52 Å, 1 V at 1.99 Å, 1 K at 2.85 Å
O ×2 at 0.2244 0.1137 0.2315; neighbours 1 P at 1.52 Å, 1 V at 1.97 Å, 1 K at 2.82 Å
O ×2 at 0.2856 0.5844 0.3847; neighbours 1 P at 1.53 Å, 1 V at 2.00 Å
O ×2 at 0.2332 0.4122 0.1946; neighbours 1 P at 1.50 Å, 1 V at 1.96 Å, 1 K at 2.81 Å
O ×2 at 0.4780 0.6076 0.8388; neighbours 1 P at 1.52 Å, 1 V at 1.99 Å, 2 K at 3.09–3.11 Å
O ×2 at 0.4921 0.9188 0.8249; neighbours 1 P at 1.52 Å, 1 V at 1.98 Å
O ×2 at 0.4444 0.3931 0.6752; neighbours 1 H at 0.99 Å, 1 P at 1.57 Å, 2 K at 2.77–3.48 Å
O ×2 at 0.2747 0.8685 0.1446; neighbours 1 H at 0.98 Å, 1 P at 1.58 Å, 1 K at 2.78 Å
O ×2 at 0.2457 0.2340 0.9980; neighbours 2 V at 1.60–2.22 Å, 1 K at 3.43 Å
O ×2 at 0.4855 0.7377 0.6064; neighbours 2 V at 1.62–2.36 Å, 1 K at 2.95 Å
Volume 388.1 Å³ per formula unit, formation energy -7157 kJ/mol

---

### K4WH6P4O14
Space group C2/c (No. 15), 116 atoms in the conventional cell
Cell: a = 21.153 Å, b = 7.722 Å, c = 14.928 Å, β = 134.33 °
K ×8 at 0.4283 0.7838 0.4095; neighbours 1 H at 2.52 Å, 6 O at 2.65–3.30 Å
K ×8 at 0.2402 0.0470 0.4190; neighbours 7 O at 2.66–3.55 Å
P ×8 at 0.2218 0.0252 0.1388; neighbours 4 O at 1.48–1.62 Å
P ×8 at 0.3938 0.1635 0.2576; neighbours 4 O at 1.48–1.62 Å
H ×8 at 0.3867 0.3846 0.3397; neighbours 1 O at 1.01 Å
H ×8 at 0.4509 0.6762 0.2738; neighbours 1 W at 1.78 Å, 1 K at 2.52 Å
H ×8 at 0.3332 0.2910 0.0171; neighbours 1 O at 0.99 Å
W ×4 at 0.5000 0.8323 0.2500; neighbours 2 H at 1.78 Å, 2 O at 2.22 Å
O ×8 at 0.1860 0.0020 0.1961; neighbours 1 P at 1.50 Å, 2 K at 2.68–2.78 Å
O ×8 at 0.7202 0.6195 0.5723; neighbours 1 P at 1.48 Å, 2 K at 2.66–2.68 Å
O ×8 at 0.3240 0.0783 0.2575; neighbours 2 P at 1.62 Å, 1 K at 2.86 Å
O ×8 at 0.1764 0.1954 0.0578; neighbours 1 H at 0.99 Å, 1 P at 1.58 Å, 2 K at 2.67–3.12 Å
O ×8 at 0.5330 0.0344 0.1823; neighbours 1 P at 1.50 Å, 1 W at 2.22 Å, 2 K at 2.80–3.30 Å
O ×8 at 0.3442 0.2255 0.1289; neighbours 1 P at 1.48 Å, 2 K at 2.84–3.07 Å
O ×8 at 0.4334 0.3112 0.3562; neighbours 1 H at 1.01 Å, 1 P at 1.56 Å, 2 K at 2.65–3.55 Å
Volume 436.0 Å³ per formula unit, formation energy -5012 kJ/mol

---

### K2ZnH8P4O15
Space group C2/m (No. 12), 60 atoms in the conventional cell
Cell: a = 9.215 Å, b = 11.890 Å, c = 6.393 Å, β = 104.11 °
K ×4 at 0.6992 0.0000 0.0769; neighbours 9 O at 2.72–3.54 Å
Zn ×2 at 0.5000 0.0000 0.5000; neighbours 6 O at 2.08–2.15 Å
P ×8 at 0.5092 0.2451 0.6751; neighbours 3 O at 1.50–1.57 Å, 1 P at 2.20 Å
H ×8 at 0.2511 0.7558 0.7700; neighbours 1 O at 1.00 Å
H ×8 at 0.2046 0.0661 0.3958; neighbours 1 O at 0.98 Å
O ×8 at 0.3865 0.3150 0.7262; neighbours 1 P at 1.50 Å
O ×8 at 0.5123 0.1219 0.7364; neighbours 1 P at 1.51 Å, 1 Zn at 2.08 Å, 2 K at 2.82–2.91 Å
O ×8 at 0.6629 0.3026 0.7826; neighbours 1 H at 1.00 Å, 1 P at 1.57 Å, 1 K at 2.72 Å
O ×4 at 0.2620 0.0000 0.4603; neighbours 2 H at 0.98 Å, 1 Zn at 2.15 Å, 2 K at 2.89–3.54 Å
O ×2 at 0.0000 0.0000 0.0000; neighbours 2 K at 2.93 Å
Volume 339.7 Å³ per formula unit, formation energy -4905 kJ/mol